## Relaxed crystal structure (computed, ±0.05 eV per atom)

### Mg3Si4
Space group P1 (No. 1), 14 atoms in the conventional cell
Cell: a = 5.392 Å, b = 6.850 Å, c = 7.819 Å, α = 69.70 °, β = 75.02 °, γ = 81.36 °
Mg ×1 at 0.1090 0.4858 0.2376; neighbours 6 Si at 2.70–2.98 Å, 6 Mg at 3.14–3.45 Å
Mg ×1 at 0.5743 0.7735 0.0916; neighbours 6 Si at 2.75–3.05 Å, 6 Mg at 3.06–3.52 Å
Mg ×1 at 0.2801 0.6916 0.5105; neighbours 7 Si at 2.59–3.08 Å, 3 Mg at 3.14–3.32 Å
Mg ×1 at 0.0960 0.9573 0.8925; neighbours 5 Si at 2.72–3.01 Å, 5 Mg at 3.06–3.42 Å
Mg ×1 at 0.8274 0.3543 0.6623; neighbours 5 Si at 2.68–3.10 Å, 4 Mg at 3.08–3.32 Å
Mg ×1 at 0.7570 0.2521 0.1132; neighbours 5 Si at 2.65–2.90 Å, 4 Mg at 3.17–3.52 Å
Si ×1 at 0.8902 0.8389 0.3087; neighbours 2 Si at 2.40–2.43 Å, 5 Mg at 2.70–3.01 Å
Si ×1 at 0.9297 0.6206 0.8385; neighbours 2 Si at 2.45 Å, 5 Mg at 2.70–2.82 Å
Si ×1 at 0.5807 0.4117 0.3895; neighbours 1 Si at 2.35 Å, 6 Mg at 2.59–2.98 Å
Si ×1 at 0.3121 0.1311 0.5241; neighbours 3 Si at 2.35–2.58 Å, 4 Mg at 2.72–3.08 Å
Si ×1 at 0.2080 0.0739 0.2639; neighbours 3 Si at 2.37–2.41 Å, 4 Mg at 2.70–3.05 Å
Si ×1 at 0.3942 0.2138 0.9401; neighbours 2 Si at 2.37–2.46 Å, 4 Mg at 2.72–2.95 Å
Si ×1 at 0.3796 0.5952 0.8613; neighbours 3 Si at 2.45 Å, 5 Mg at 2.76–3.10 Å
Si ×1 at 0.6684 0.8468 0.6195; neighbours 4 Si at 2.43–2.58 Å, 1 Mg at 2.91 Å
Volume 130.5 Å³ per formula unit, formation energy 0.89 eV per formula unit